## Relaxed crystal structures (computed, ±1.2 kcal/mol per atom)

Sm6Ni20P13
Space group P-6 (No. 174), 39 atoms in the conventional cell
Cell: a = 12.700 Å, c = 3.769 Å
Sm ×3 at 0.7174 0.5311 0.5000; neighbours 8 P at 2.90–3.72 Å, 10 Ni at 2.94–3.15 Å, 4 Sm at 3.77–3.91 Å
Sm ×3 at 0.5324 0.8136 0.0000; neighbours 8 P at 2.86–3.69 Å, 10 Ni at 2.95–3.55 Å, 4 Sm at 3.77–3.93 Å
Ni ×3 at 0.8946 0.8057 0.5000; neighbours 4 P at 2.14–2.36 Å, 7 Ni at 2.47–2.72 Å, 1 Sm at 3.06 Å
Ni ×1 at 0.6667 0.3333 0.0000; neighbours 3 P at 2.26 Å, 6 Sm at 2.94 Å
Ni ×3 at 0.8510 0.9300 0.0000; neighbours 5 P at 2.28–2.62 Å, 9 Ni at 2.61–2.87 Å, 1 Sm at 3.55 Å
Ni ×1 at 0.3333 0.6667 0.5000; neighbours 3 P at 2.25 Å, 6 Sm at 2.95 Å
Ni ×3 at 0.9772 0.5628 0.5000; neighbours 4 P at 2.28–2.32 Å, 4 Ni at 2.70–2.73 Å, 4 Sm at 3.04–3.12 Å
Ni ×3 at 0.9290 0.6851 0.0000; neighbours 4 P at 2.30–2.34 Å, 5 Ni at 2.60–2.70 Å, 3 Sm at 3.06–3.08 Å
Ni ×3 at 0.4124 0.9771 0.0000; neighbours 4 P at 2.27–2.34 Å, 4 Ni at 2.69–2.73 Å, 4 Sm at 3.04–3.13 Å
Ni ×3 at 0.6814 0.7591 0.5000; neighbours 4 P at 2.27–2.33 Å, 5 Ni at 2.47–2.87 Å, 3 Sm at 2.99–3.15 Å
P ×3 at 0.8647 0.4788 0.0000; neighbours 5 Ni at 2.26–2.34 Å, 5 Sm at 2.93–3.68 Å
P ×3 at 0.7676 0.7239 0.0000; neighbours 7 Ni at 2.27–2.36 Å, 3 Sm at 2.90–3.69 Å
P ×3 at 0.3858 0.8643 0.5000; neighbours 5 Ni at 2.25–2.32 Å, 5 Sm at 2.94–3.68 Å
P ×3 at 0.7208 0.9542 0.5000; neighbours 7 Ni at 2.21–2.62 Å, 3 Sm at 2.86–3.72 Å
P ×1 at 0.0000 0.0000 0.5000; neighbours 9 Ni at 2.14–2.50 Å
Volume 526.4 Å³ per formula unit, formation energy -864 kcal/mol

LaP3O7
Space group P-1 (No. 2), 22 atoms in the conventional cell
Cell: a = 6.749 Å, b = 7.467 Å, c = 7.563 Å, α = 70.35 °, β = 81.76 °, γ = 81.87 °
La ×2 at 0.3679 0.1662 0.7581; neighbours 7 O at 2.37–2.72 Å
P ×2 at 0.8657 0.0404 0.7410; neighbours 4 O at 1.49–1.58 Å
P ×2 at 0.7952 0.2510 0.3253; neighbours 3 O at 1.52–1.74 Å
P ×2 at 0.6923 0.5341 0.7639; neighbours 2 O at 1.51 Å
O ×2 at 0.0101 0.1533 0.7788; neighbours 1 P at 1.49 Å, 1 La at 2.41 Å
O ×2 at 0.6985 0.9720 0.8961; neighbours 1 P at 1.51 Å, 2 La at 2.47–2.63 Å
O ×2 at 0.0258 0.1339 0.3173; neighbours 2 P at 1.56–1.68 Å
O ×2 at 0.6594 0.1356 0.2716; neighbours 1 P at 1.52 Å, 1 La at 2.37 Å
O ×2 at 0.6914 0.6334 0.5530; neighbours 1 P at 1.52 Å, 1 La at 2.38 Å
O ×2 at 0.5432 0.3863 0.8338; neighbours 1 P at 1.51 Å, 1 La at 2.41 Å
O ×2 at 0.7424 0.1622 0.5695; neighbours 2 P at 1.58–1.74 Å, 1 La at 2.72 Å
Volume 176.7 Å³ per formula unit, formation energy -643 kcal/mol

C2PN3Cl4
Space group Cmcm (No. 63), 40 atoms in the conventional cell
Cell: a = 6.933 Å, b = 12.794 Å, c = 8.554 Å
P ×4 at 0.0000 0.4522 0.7500; neighbours 2 N at 1.61 Å, 2 Cl at 1.96 Å
C ×8 at 0.5000 0.2192 0.1179; neighbours 2 N at 1.31–1.33 Å, 1 Cl at 1.73 Å
N ×4 at 0.5000 0.2747 0.2500; neighbours 2 C at 1.33 Å
N ×8 at 0.5000 0.1183 0.0937; neighbours 1 C at 1.31 Å, 1 P at 1.61 Å
Cl ×8 at 0.5000 0.2963 0.5487; neighbours 1 C at 1.73 Å
Cl ×8 at 0.2752 0.0456 0.7500; neighbours 1 P at 1.96 Å
Volume 189.7 Å³ per formula unit, formation energy -43 kcal/mol

Li2SnV3O8
Space group P1 (No. 1), 14 atoms in the conventional cell
Cell: a = 5.712 Å, b = 5.772 Å, c = 5.915 Å, α = 61.21 °, β = 61.24 °, γ = 60.47 °
Li ×1 at 0.1191 0.1198 0.6418; neighbours 4 O at 1.87–1.88 Å
Li ×1 at 0.5069 0.5061 0.4804; neighbours 6 O at 1.98–2.15 Å
V ×1 at 0.4838 0.0403 0.9936; neighbours 6 O at 1.86–2.13 Å, 2 V at 2.53–2.54 Å
V ×1 at 0.4729 0.4840 0.9922; neighbours 6 O at 1.86–2.17 Å, 2 V at 2.42–2.53 Å
V ×1 at 0.0490 0.4852 0.9930; neighbours 6 O at 1.86–2.16 Å, 2 V at 2.42–2.54 Å
Sn ×1 at 0.8706 0.8806 0.3810; neighbours 4 O at 1.94–1.96 Å
O ×1 at 0.2514 0.2349 0.2589; neighbours 1 Li at 1.88 Å, 3 V at 1.93–1.96 Å
O ×1 at 0.7233 0.2515 0.7770; neighbours 2 V at 1.86 Å, 2 Li at 1.87–2.14 Å
O ×1 at 0.2469 0.2507 0.7800; neighbours 2 V at 1.86 Å, 2 Li at 1.87–2.15 Å
O ×1 at 0.2565 0.7272 0.7598; neighbours 2 V at 1.86 Å, 2 Li at 1.87–2.09 Å
O ×1 at 0.7442 0.2871 0.2234; neighbours 1 Sn at 1.94 Å, 1 Li at 1.98 Å, 2 V at 2.09 Å
O ×1 at 0.7531 0.7460 0.2188; neighbours 1 Sn at 1.96 Å, 1 Li at 2.01 Å, 2 V at 2.04–2.06 Å
O ×1 at 0.2833 0.7447 0.2192; neighbours 1 Sn at 1.95 Å, 1 Li at 2.01 Å, 2 V at 2.05–2.07 Å
O ×1 at 0.7389 0.7417 0.7809; neighbours 1 Sn at 1.96 Å, 3 V at 2.13–2.17 Å
Volume 140.9 Å³ per formula unit, formation energy -763 kcal/mol

LiMnH10P3O14
Space group P-1 (No. 2), 58 atoms in the conventional cell
Cell: a = 6.967 Å, b = 8.722 Å, c = 10.417 Å, α = 70.30 °, β = 85.76 °, γ = 80.85 °
Li ×2 at 0.7585 0.4692 0.2720; neighbours 5 O at 1.95–2.21 Å
Mn ×2 at 0.4778 0.8378 0.5656; neighbours 3 O at 2.14–2.29 Å, 1 Mn at 2.75 Å
P ×2 at 0.9288 0.8549 0.2573; neighbours 4 O at 1.48–1.60 Å
P ×2 at 0.9485 0.8222 0.7932; neighbours 4 O at 1.46–1.57 Å
P ×2 at 0.9207 0.3209 0.9198; neighbours 4 O at 1.47–1.63 Å
H ×2 at 0.3157 0.0978 0.1050; neighbours 1 O at 1.00 Å
H ×2 at 0.3842 0.6342 0.4471; neighbours 1 O at 0.98 Å
H ×2 at 0.5763 0.7516 0.2504; neighbours 1 O at 0.97 Å
H ×2 at 0.1758 0.7044 0.4755; neighbours 1 O at 0.98 Å
H ×2 at 0.5464 0.5865 0.8223; neighbours 1 O at 0.98 Å
H ×2 at 0.6249 0.2929 0.1485; neighbours 1 O at 0.97 Å
H ×2 at 0.1973 0.3648 0.3509; neighbours 1 O at 0.97 Å
H ×2 at 0.7980 0.6582 0.4985; neighbours 1 O at 0.98 Å
H ×2 at 0.3400 0.0071 0.9368; neighbours 1 O at 1.00 Å
H ×2 at 0.5661 0.3519 0.7793; neighbours 1 O at 0.97 Å
O ×2 at 0.0612 0.8385 0.1292; neighbours 2 P at 1.60–1.62 Å
O ×2 at 0.9748 0.0061 0.7121; neighbours 2 P at 1.57–1.60 Å
O ×2 at 0.0303 0.2962 0.6234; neighbours 1 P at 1.48 Å
O ×2 at 0.2756 0.0802 0.7846; neighbours 1 P at 1.49 Å
O ×2 at 0.9965 0.2816 0.2922; neighbours 1 P at 1.46 Å, 1 Li at 2.10 Å
O ×2 at 0.7360 0.8240 0.8444; neighbours 1 H at 1.00 Å, 1 P at 1.54 Å
O ×2 at 0.2753 0.5852 0.1142; neighbours 1 P at 1.48 Å
O ×2 at 0.8985 0.6060 0.1170; neighbours 1 P at 1.47 Å, 1 Li at 1.95 Å
O ×2 at 0.0878 0.7774 0.9169; neighbours 2 P at 1.57–1.63 Å
O ×2 at 0.7124 0.6414 0.5800; neighbours 2 H at 0.97 Å, 1 Mn at 2.14 Å
O ×2 at 0.3054 0.6741 0.5144; neighbours 2 H at 0.98 Å, 1 Li at 2.21 Å, 1 Mn at 2.22 Å
O ×2 at 0.4302 0.6624 0.7816; neighbours 2 H at 0.97–0.98 Å, 1 Li at 2.09 Å, 1 Mn at 2.29 Å
O ×2 at 0.4712 0.3542 0.7144; neighbours 2 H at 0.97 Å, 1 Li at 2.07 Å
O ×2 at 0.5932 0.0275 0.9739; neighbours 1 H at 1.00 Å, 1 O at 1.46 Å
Volume 294.1 Å³ per formula unit, formation energy -1085 kcal/mol

BaCaEuWO6
Space group Pnnn (No. 48), 40 atoms in the conventional cell, origin choice 2
Cell: a = 8.351 Å, b = 8.375 Å, c = 8.396 Å
Ba ×2 at 0.7500 0.7500 0.7500; neighbours 12 O at 2.87–3.15 Å
Ba ×2 at 0.2500 0.2500 0.7500; neighbours 12 O at 2.59–3.60 Å
Ca ×2 at 0.2500 0.7500 0.2500; neighbours 8 O at 2.36–3.10 Å
Ca ×2 at 0.7500 0.2500 0.2500; neighbours 4 O at 2.38 Å
Eu ×4 at 0.0000 0.0000 0.0000; neighbours 6 O at 2.36–2.43 Å
W ×4 at 0.5000 0.5000 0.5000; neighbours 6 O at 1.91–1.94 Å
O ×8 at 0.5417 0.7227 0.4768; neighbours 1 W at 1.91 Å, 1 Eu at 2.36 Å, 2 Ba at 2.59–2.89 Å, 1 Ca at 3.10 Å
O ×8 at 0.7191 0.4618 0.5668; neighbours 1 W at 1.94 Å, 1 Ca at 2.36 Å, 1 Eu at 2.43 Å, 2 Ba at 2.87–3.60 Å
O ×8 at 0.4385 0.5397 0.7197; neighbours 1 W at 1.94 Å, 1 Ca at 2.38 Å, 1 Eu at 2.43 Å, 2 Ba at 2.90–3.15 Å
Volume 146.8 Å³ per formula unit, formation energy -681 kcal/mol